Relaxed crystal structure (computed, ±0.03 eV/atom)

### KCNS2O4F2
Space group Pna2_1 (No. 33), 88 atoms in the conventional cell
Cell: a = 11.036 Å, b = 10.688 Å, c = 10.319 Å
K ×4 at 0.2148 0.9550 0.7603; neighbours 8 O at 2.70–3.44 Å, 2 N at 2.96–3.02 Å, 1 F at 3.37 Å
K ×4 at 0.2191 0.0069 0.2583; neighbours 7 O at 2.73–3.48 Å, 2 N at 3.03–3.18 Å, 2 F at 3.22–3.31 Å
C ×4 at 0.0127 0.2882 0.5374; neighbours 2 F at 1.32 Å, 2 S at 1.86 Å
C ×4 at 0.4950 0.1984 0.9471; neighbours 2 F at 1.32 Å, 2 S at 1.85 Å
S ×4 at 0.1644 0.7126 0.5021; neighbours 2 O at 1.44 Å, 1 N at 1.61 Å, 1 C at 1.85 Å, 1 S at 2.47 Å
S ×4 at 0.8472 0.2953 0.5702; neighbours 2 O at 1.43 Å, 1 N at 1.60 Å, 1 C at 1.86 Å, 1 S at 2.47 Å
S ×4 at 0.5265 0.1850 0.1230; neighbours 2 O at 1.43 Å, 1 N at 1.60 Å, 1 C at 1.85 Å, 1 S at 2.47 Å
S ×4 at 0.9820 0.1183 0.5169; neighbours 2 O at 1.43 Å, 1 N at 1.60 Å, 1 C at 1.86 Å, 1 S at 2.47 Å
N ×4 at 0.3878 0.2229 0.1478; neighbours 2 S at 1.60 Å, 2 K at 2.96–3.18 Å
N ×4 at 0.6593 0.6523 0.0242; neighbours 2 S at 1.60 Å, 2 K at 3.02 Å
O ×4 at 0.2218 0.8268 0.4616; neighbours 1 S at 1.44 Å, 2 K at 2.85–3.37 Å
O ×4 at 0.0142 0.0705 0.3919; neighbours 1 S at 1.43 Å, 2 K at 2.73–2.88 Å
O ×4 at 0.0250 0.0515 0.6285; neighbours 1 S at 1.44 Å, 2 K at 2.70–3.07 Å
O ×4 at 0.5534 0.0562 0.1523; neighbours 1 S at 1.44 Å, 1 K at 2.79 Å
O ×4 at 0.8259 0.3115 0.7066; neighbours 1 S at 1.44 Å, 2 K at 2.84–3.48 Å
O ×4 at 0.7270 0.9028 0.4777; neighbours 1 S at 1.44 Å, 2 K at 2.78–3.11 Å
O ×4 at 0.8891 0.7750 0.6726; neighbours 1 S at 1.43 Å, 2 K at 2.76–3.25 Å
O ×4 at 0.7183 0.8768 0.9848; neighbours 1 S at 1.43 Å, 2 K at 2.74–3.44 Å
F ×4 at 0.0463 0.3464 0.4300; neighbours 1 C at 1.32 Å, 1 K at 3.37 Å
F ×4 at 0.9138 0.6817 0.1334; neighbours 1 C at 1.32 Å, 1 K at 3.22 Å
F ×4 at 0.9628 0.8003 0.3905; neighbours 1 C at 1.32 Å
F ×4 at 0.5222 0.0984 0.8779; neighbours 1 C at 1.32 Å, 1 K at 3.31 Å
Volume 152.1 Å³ per formula unit, formation energy -1.163 eV/atom